Crystal structures (computed, machine-learned potential, ±5 kJ/mol per atom)

### Dy2Te3Se
Space group P2_1 (No. 4), 12 atoms in the conventional cell
Cell: a = 5.620 Å, b = 8.283 Å, c = 8.924 Å, β = 108.27 °
Dy ×2 at 0.4176 0.9044 0.3322; neighbours 2 Se at 2.86 Å, 3 Te at 2.91–3.04 Å
Dy ×2 at 0.2726 0.3580 0.0495; neighbours 1 Se at 2.89 Å, 4 Te at 3.03–3.06 Å
Te ×2 at 0.1411 0.6666 0.7842; neighbours 1 Se at 2.64 Å, 1 Te at 3.20 Å
Te ×2 at 0.2439 0.9944 0.9841; neighbours 4 Dy at 3.04–3.06 Å, 1 Te at 3.20 Å
Te ×2 at 0.5729 0.0485 0.6454; neighbours 3 Dy at 2.91–3.03 Å
Se ×2 at 0.8972 0.8570 0.2910; neighbours 1 Te at 2.64 Å, 3 Dy at 2.86–2.89 Å
Volume 197.2 Å³ per formula unit, formation energy -752 kJ/mol

### DySi
Space group Cmcm (No. 63), 8 atoms in the conventional cell
Cell: a = 4.222 Å, b = 10.460 Å, c = 3.821 Å
Dy ×4 at 0.0000 0.3591 0.7500; neighbours 7 Si at 2.93–3.10 Å, 10 Dy at 3.51–4.22 Å
Si ×4 at 0.0000 0.0757 0.7500; neighbours 2 Si at 2.48 Å, 7 Dy at 2.93–3.10 Å
Volume 42.2 Å³ per formula unit, formation energy -171 kJ/mol

### DySi
Space group Pnma (No. 62), 8 atoms in the conventional cell
Cell: a = 7.825 Å, b = 3.821 Å, c = 5.639 Å
Dy ×4 at 0.6793 0.2500 0.3843; neighbours 7 Si at 2.93–3.12 Å, 10 Dy at 3.58–4.20 Å
Si ×4 at 0.5377 0.2500 0.8714; neighbours 2 Si at 2.47 Å, 7 Dy at 2.93–3.12 Å
Volume 42.2 Å³ per formula unit, formation energy -170 kJ/mol